Relaxed crystal structures (computed, machine-learned potential, ±5 kJ/mol per atom)

RbLaNb2O7
Space group Imma (No. 74), 44 atoms in the conventional cell
Cell: a = 5.466 Å, b = 21.869 Å, c = 5.512 Å
Rb ×4 at 0.0000 0.0000 0.5000; neighbours 8 O at 2.88–3.37 Å
La ×4 at 0.0000 0.7500 0.5117; neighbours 12 O at 2.38–3.13 Å
Nb ×8 at 0.0000 0.8529 0.0044; neighbours 6 O at 1.76–2.28 Å
O ×8 at 0.2500 0.6748 0.2500; neighbours 2 Nb at 2.02 Å, 2 La at 2.58 Å
O ×4 at 0.0000 0.7500 0.9443; neighbours 2 Nb at 2.28 Å, 4 La at 2.38–3.13 Å
O ×8 at 0.0000 0.5672 0.0501; neighbours 1 Nb at 1.76 Å, 4 Rb at 2.88–3.37 Å
O ×8 at 0.2500 0.8437 0.7500; neighbours 2 Nb at 1.97 Å, 2 La at 2.79 Å
Volume 164.7 Å³ per formula unit, formation energy −3286 kJ/mol

---

Lu4Ni10Ga21
Space group C2/m (No. 12), 70 atoms in the conventional cell
Cell: a = 20.573 Å, b = 4.013 Å, c = 15.290 Å, β = 124.80 °
Lu ×4 at 0.3798 0.5000 0.1678; neighbours 11 Ga at 2.83–3.40 Å, 7 Ni at 2.95–3.66 Å, 2 Lu at 4.01 Å
Lu ×4 at 0.7300 0.5000 0.3250; neighbours 11 Ga at 2.84–3.42 Å, 7 Ni at 3.03–3.62 Å, 2 Lu at 4.01 Å
Ga ×4 at 0.4595 0.0000 0.1323; neighbours 3 Ni at 2.42–2.56 Å, 5 Ga at 2.59–2.96 Å, 2 Lu at 2.83 Å
Ga ×4 at 0.7987 0.0000 0.4966; neighbours 4 Ni at 2.47–2.59 Å, 5 Ga at 2.80–2.88 Å, 3 Lu at 2.95–3.10 Å
Ga ×4 at 0.7023 0.0000 0.0025; neighbours 3 Ni at 2.46–2.48 Å, 6 Ga at 2.67–3.03 Å, 3 Lu at 2.94–3.03 Å
Ga ×4 at 0.3822 0.5000 0.9472; neighbours 3 Ni at 2.33–2.51 Å, 4 Ga at 2.88–3.03 Å, 2 Lu at 3.40–3.42 Å
Ga ×4 at 0.6152 0.0000 0.2039; neighbours 3 Ni at 2.44–2.57 Å, 5 Ga at 2.63–2.95 Å, 2 Lu at 2.84 Å
Ga ×4 at 0.7517 0.0000 0.2063; neighbours 3 Ni at 2.43–2.48 Å, 4 Ga at 2.67–2.87 Å, 3 Lu at 2.91–3.01 Å
Ga ×4 at 0.6018 0.0000 0.4975; neighbours 4 Ni at 2.37–2.44 Å, 5 Ga at 2.72–2.83 Å, 1 Lu at 2.94 Å
Ga ×4 at 0.4928 0.5000 0.4089; neighbours 4 Ni at 2.51–2.73 Å, 6 Ga at 2.63–2.86 Å, 1 Lu at 3.03 Å
Ga ×4 at 0.4354 0.5000 0.7054; neighbours 5 Ni at 2.51–2.55 Å, 6 Ga at 2.80–2.96 Å, 2 Lu at 3.13–3.16 Å
Ga ×2 at 0.5000 0.0000 0.0000; neighbours 4 Ni at 2.44 Å, 8 Ga at 2.59–2.88 Å
Ga ×4 at 0.8733 0.5000 0.3054; neighbours 4 Ni at 2.48–2.53 Å, 5 Ga at 2.75–2.87 Å, 3 Lu at 2.97–3.13 Å
Ni ×4 at 0.4974 0.0000 0.3141; neighbours 7 Ga at 2.37–2.55 Å, 1 Ni at 2.72 Å, 2 Lu at 2.95 Å
Ni ×4 at 0.8658 0.0000 0.3960; neighbours 8 Ga at 2.43–2.73 Å, 3 Lu at 3.09–3.66 Å
Ni ×4 at 0.2487 0.5000 0.8841; neighbours 7 Ga at 2.33–2.53 Å, 4 Lu at 3.04–3.57 Å
Ni ×4 at 0.6527 0.0000 0.3870; neighbours 7 Ga at 2.44–2.53 Å, 1 Ni at 2.72 Å, 3 Lu at 3.03–3.62 Å
Ni ×4 at 0.4759 0.5000 0.8944; neighbours 9 Ga at 2.44–2.57 Å, 1 Ni at 2.78 Å, 2 Lu at 3.60 Å
Volume 518.3 Å³ per formula unit, formation energy −1900 kJ/mol